Relaxed crystal structures (calculated, ±0.03 eV/atom)

MoW3Se4S4
Space group P3m1 (No. 156), 12 atoms in the conventional cell
Cell: a = 3.210 Å, c = 34.113 Å
Mo ×1 at 0.3333 0.6667 0.4654
W ×1 at 0.3333 0.6667 0.1006
W ×1 at 0.6667 0.3333 0.2801
W ×1 at 0.6667 0.3333 0.6569
Se ×1 at 0.3333 0.6667 0.7066
Se ×1 at 0.6667 0.3333 0.4159
Se ×1 at 0.6667 0.3333 0.5148
Se ×1 at 0.3333 0.6667 0.6071
S ×1 at 0.3333 0.6667 0.3255
S ×1 at 0.6667 0.3333 0.0552
S ×1 at 0.6667 0.3333 0.1460
S ×1 at 0.3333 0.6667 0.2347
Volume 304.4 Å³ per formula unit, formation energy -0.766 eV/atom

KNb5O13
Space group Pbcm (No. 57), 76 atoms in the conventional cell
Cell: a = 5.661 Å, b = 10.714 Å, c = 16.676 Å
K ×4 at 0.2823 0.3308 0.2500
Nb ×8 at 0.3283 0.9401 0.0764
Nb ×8 at 0.8311 0.1388 0.1367
Nb ×4 at 0.8264 0.7500 0.5000
O ×8 at 0.6229 0.2830 0.1265
O ×8 at 0.0950 0.2544 0.3894
O ×8 at 0.9069 0.9942 0.6368
O ×8 at 0.4063 0.9831 0.8624
O ×8 at 0.8600 0.1241 0.4874
O ×8 at 0.6292 0.6055 0.4948
O ×4 at 0.8710 0.3430 0.7500
Volume 252.8 Å³ per formula unit, formation energy -2.825 eV/atom